Relaxed crystal structures (calculated, ±3 kJ/mol per atom)

### Na2AgNbF6
Space group C2 (No. 5), 20 atoms in the conventional cell
Cell: a = 6.732 Å, b = 8.672 Å, c = 5.973 Å, β = 116.95 °
Na ×2 at 0.0000 0.7947 0.0000
Na ×2 at 0.0000 0.2005 0.0000
Nb ×2 at 0.0000 0.9954 0.5000
Ag ×2 at 0.0000 0.5759 0.5000
F ×4 at 0.3045 0.6530 0.2418
F ×4 at 0.1758 0.8178 0.7418
F ×4 at 0.3415 0.4962 0.7395
Volume 155.4 Å³ per formula unit, formation energy −2453 kJ/mol

---

### CuP3NO9
Space group Pbcm (No. 57), 56 atoms in the conventional cell
Cell: a = 4.908 Å, b = 11.670 Å, c = 12.750 Å
Cu ×4 at 0.0000 0.5000 0.0000
P ×4 at 0.7620 0.2500 0.0000
P ×8 at 0.4912 0.4193 0.1316
N ×4 at 0.1465 0.1923 0.2500
O ×4 at 0.5673 0.3996 0.2500
O ×8 at 0.5599 0.2957 0.0871
O ×8 at 0.9174 0.1531 0.0462
O ×8 at 0.1921 0.4396 0.1231
O ×8 at 0.6751 0.5082 0.0862
Volume 182.5 Å³ per formula unit, formation energy −2030 kJ/mol

---

### VOF3
Space group Pc (No. 7), 20 atoms in the conventional cell
Cell: a = 4.823 Å, b = 5.688 Å, c = 9.662 Å, β = 108.70 °
V ×2 at 0.4420 0.4996 0.2219
V ×2 at 0.9347 0.9559 0.4668
O ×2 at 0.2647 0.7127 0.1341
O ×2 at 0.7503 0.7425 0.3770
F ×2 at 0.7440 0.5151 0.6609
F ×2 at 0.2403 0.2507 0.1208
F ×2 at 0.8172 0.9966 0.6168
F ×2 at 0.2364 0.0156 0.9076
F ×2 at 0.7487 0.2025 0.3715
F ×2 at 0.3218 0.5204 0.8728
Volume 62.8 Å³ per formula unit, formation energy −1265 kJ/mol

---

### ZnAs2S4O8F12
Space group P2_1/c (No. 14), 108 atoms in the conventional cell
Cell: a = 8.452 Å, b = 13.464 Å, c = 14.540 Å, β = 99.94 °
Zn ×4 at 0.7757 0.1833 0.2603
As ×4 at 0.9630 0.3537 0.1097
As ×4 at 0.5900 0.3857 0.3706
S ×4 at 0.6222 0.0177 0.3975
S ×4 at 0.9028 0.0263 0.0973
S ×4 at 0.1657 0.1702 0.3442
S ×4 at 0.4125 0.1971 0.1091
O ×4 at 0.7203 0.0636 0.3372
O ×4 at 0.4780 0.0679 0.4080
O ×4 at 0.8470 0.0760 0.1737
O ×4 at 0.8637 0.9237 0.0850
O ×4 at 0.9972 0.1904 0.3446
O ×4 at 0.2065 0.1397 0.2574
O ×4 at 0.5462 0.1825 0.1845
O ×4 at 0.4040 0.2898 0.0615
F ×4 at 0.8405 0.2987 0.1852
F ×4 at 0.0777 0.4064 0.0370
F ×4 at 0.7936 0.3589 0.0260
F ×4 at 0.0031 0.2367 0.0737
F ×4 at 0.1236 0.3453 0.1990
F ×4 at 0.9156 0.4672 0.1511
F ×4 at 0.7131 0.2826 0.3537
F ×4 at 0.4737 0.4847 0.3888
F ×4 at 0.5529 0.4034 0.2520
F ×4 at 0.7575 0.4598 0.3801
F ×4 at 0.6357 0.3626 0.4888
F ×4 at 0.4310 0.3059 0.3617
Volume 407.5 Å³ per formula unit, formation energy −4786 kJ/mol

---

### Zr5N5O2
Space group Cm (No. 8), 48 atoms in the conventional cell
Cell: a = 10.442 Å, b = 3.087 Å, c = 18.272 Å, β = 105.94 °
Zr ×2 at 0.8003 0.5000 0.8450
Zr ×2 at 0.6080 0.5000 0.4585
Zr ×2 at 0.7021 0.0000 0.6540
Zr ×2 at 0.5098 0.5000 0.2467
Zr ×2 at 0.3933 0.5000 0.0397
Zr ×2 at 0.6162 0.5000 0.9597
Zr ×2 at 0.5006 0.5000 0.7486
Zr ×2 at 0.3011 0.0000 0.3494
Zr ×2 at 0.3837 0.5000 0.5372
Zr ×2 at 0.1935 0.5000 0.1481
N ×2 at 0.5011 0.0000 0.9969
N ×2 at 0.8444 0.5000 0.7215
N ×2 at 0.7593 0.5000 0.5717
N ×2 at 0.5482 0.5000 0.1426
N ×2 at 0.7364 0.0000 0.9232
N ×2 at 0.6577 0.0000 0.7744
N ×2 at 0.4898 0.0000 0.4936
N ×2 at 0.2652 0.0000 0.0725
N ×2 at 0.2325 0.5000 0.4252
N ×2 at 0.1613 0.5000 0.2769
O ×2 at 0.4526 0.5000 0.3528
O ×2 at 0.5439 0.5000 0.6412
O ×2 at 0.3462 0.0000 0.2244
O ×2 at 0.4555 0.5000 0.8544
Volume 141.6 Å³ per formula unit, formation energy −2543 kJ/mol

---

### Zr6RuTe2
Space group P-62m (No. 189), 9 atoms in the conventional cell
Cell: a = 7.796 Å, c = 3.623 Å
Zr ×3 at 0.2482 0.0000 0.5000
Zr ×3 at 0.5943 0.0000 0.0000
Te ×2 at 0.3333 0.6667 0.5000
Ru ×1 at 0.0000 0.0000 0.0000
Volume 190.7 Å³ per formula unit, formation energy −594 kJ/mol
Same arrangement of atoms: Zr6FeSn2

---

### Y9Er3Al20O48
Space group C2 (No. 5), 160 atoms in the conventional cell
Cell: a = 16.912 Å, b = 11.958 Å, c = 11.956 Å, β = 134.99 °
Y ×2 at 0.5000 0.8750 0.5000
Y ×4 at 0.1250 0.2498 0.8751
Y ×4 at 0.7500 0.5000 0.6250
Y ×2 at 0.5000 0.3750 0.5000
Y ×2 at 0.5000 0.1250 0.0000
Y ×4 at 0.3750 0.2500 0.6250
Er ×4 at 0.7498 0.0000 0.8749
Er ×2 at 0.0000 0.1251 0.0000
Al ×4 at 0.7502 0.0000 0.6255
Al ×2 at 0.0000 0.3748 0.0000
Al ×2 at 0.5000 0.6250 0.5000
Al ×4 at 0.3750 0.2500 0.1250
Al ×4 at 0.2500 0.0000 0.8752
Al ×2 at 0.5000 0.1250 0.5000
Al ×2 at 0.5000 0.3753 0.0000
Al ×4 at 0.1250 0.2500 0.3748
Al ×4 at 0.9999 1.0000 0.2496
Al ×4 at 0.0000 0.5000 0.7499
Al ×4 at 0.7500 0.2498 0.7501
Al ×4 at 0.7501 0.7501 0.7502
O ×4 at 0.8014 0.1008 0.7713
O ×4 at 0.6992 0.8993 0.6692
O ×4 at 0.1008 0.2801 0.0500
O ×4 at 0.6011 0.7193 0.6521
O ×4 at 0.7807 0.8016 0.9299
O ×4 at 0.7808 0.6985 0.1317
O ×4 at 0.6992 0.3989 0.7301
O ×4 at 0.3009 0.1011 0.8317
O ×4 at 0.8990 0.7193 0.4498
O ×4 at 0.3990 0.2808 0.8482
O ×4 at 0.2193 0.1992 0.5704
O ×4 at 0.2194 0.3008 0.3683
O ×4 at 0.5508 0.5307 0.4496
O ×4 at 0.9492 0.4692 0.8481
O ×4 at 0.8509 0.5508 0.5700
O ×4 at 0.6489 0.4491 0.3681
O ×4 at 0.5306 0.3510 0.7298
O ×4 at 0.0306 0.6490 0.8315
O ×4 at 0.9486 0.9699 0.0493
O ×4 at 0.0515 0.5307 0.6524
O ×4 at 0.1491 0.4492 0.9293
O ×4 at 0.8508 0.0508 0.1308
O ×4 at 0.9692 0.1490 0.7709
O ×4 at 0.9693 0.3509 0.6683
Volume 854.9 Å³ per formula unit, formation energy −28819 kJ/mol

---

### Li5Mn4Si6O20
Space group P1 (No. 1), 35 atoms in the conventional cell
Cell: a = 5.349 Å, b = 5.451 Å, c = 16.105 Å, α = 85.05 °, β = 85.02 °, γ = 61.58 °
Li ×1 at 0.7909 0.5456 0.7792
Li ×1 at 0.8640 0.6631 0.4461
Li ×1 at 0.1876 0.3411 0.5574
Li ×1 at 0.1869 0.4100 0.2337
Li ×1 at 0.4221 0.1441 0.0462
Mn ×1 at 0.8313 0.0201 0.5763
Mn ×1 at 0.9970 0.8094 0.0799
Mn ×1 at 0.9486 0.1797 0.9197
Mn ×1 at 0.2339 0.9948 0.4129
Si ×1 at 0.1226 0.8750 0.7519
Si ×1 at 0.4989 0.6722 0.6021
Si ×1 at 0.2829 0.5250 0.9022
Si ×1 at 0.6438 0.4833 0.0945
Si ×1 at 0.5482 0.3334 0.4046
Si ×1 at 0.8751 0.1286 0.2453
O ×1 at 0.8764 0.9639 0.6888
O ×1 at 0.9087 0.8731 0.1931
O ×1 at 0.4399 0.7359 0.7031
O ×1 at 0.6035 0.4724 0.8800
O ×1 at 0.2365 0.9385 0.5554
O ×1 at 0.1258 0.7886 0.9638
O ×1 at 0.8014 0.6602 0.5719
O ×1 at 0.6483 0.7612 0.0584
O ×1 at 0.5785 0.6088 0.4088
O ×1 at 0.1058 0.6320 0.8163
O ×1 at 0.8238 0.3882 0.1776
O ×1 at 0.4998 0.3817 0.5885
O ×1 at 0.2500 0.2708 0.9473
O ×1 at 0.2413 0.3647 0.4372
O ×1 at 0.8048 0.2098 0.0354
O ×1 at 0.8051 0.0614 0.4552
O ×1 at 0.3361 0.4871 0.1130
O ×1 at 0.5874 0.2348 0.3075
O ×1 at 0.0796 0.1241 0.8077
O ×1 at 0.1403 0.0875 0.2924
Volume 410.9 Å³ per formula unit, formation energy −9060 kJ/mol